Crystal structure (computed, machine-learned potential, ±0.05 eV per atom)

### Dy4Ir
Space group Fd-3m (No. 227), 40 atoms in the conventional cell, origin choice 2
Cell: a = 10.746 Å
Dy ×32 at 0.2634 0.7634 0.2634; neighbours 1 Ir at 2.58 Å, 12 Dy at 3.39–4.21 Å
Ir ×8 at 0.3750 0.3750 0.3750; neighbours 4 Dy at 2.58 Å
Volume 155.1 Å³ per formula unit, formation energy 0.90 eV per formula unit

---

Crystal structures

Li4Co2Ni3CrP6O24
Space group P1 (No. 1), 40 atoms in the conventional cell
Cell: a = 8.175 Å, b = 8.195 Å, c = 8.480 Å, α = 92.55 °, β = 118.62 °, γ = 117.04 °
Li ×1 at 0.5127 0.2669 0.3697; neighbours 5 O at 1.94–2.19 Å
Li ×1 at 0.4904 0.7289 0.6257; neighbours 5 O at 1.95–2.45 Å
Li ×1 at 0.1353 0.4085 0.8887; neighbours 5 O at 1.98–2.41 Å
Li ×1 at 0.9381 0.1034 0.2961; neighbours 3 O at 1.98–2.10 Å
Cr ×1 at 0.6992 0.1384 0.8508; neighbours 6 O at 1.88–2.06 Å
Co ×1 at 0.9897 0.9838 0.9749; neighbours 6 O at 2.01–2.47 Å
Co ×1 at 0.9959 0.5026 0.4932; neighbours 6 O at 2.02–2.29 Å
Ni ×1 at 0.3033 0.8631 0.1515; neighbours 6 O at 1.84–2.13 Å
Ni ×1 at 0.7030 0.6322 0.3477; neighbours 6 O at 1.97–2.14 Å
Ni ×1 at 0.3024 0.3578 0.6710; neighbours 5 O at 1.97–2.14 Å
P ×1 at 0.2089 0.9299 0.4572; neighbours 4 O at 1.52–1.57 Å
P ×1 at 0.7916 0.5485 0.7501; neighbours 4 O at 1.52–1.55 Å
P ×1 at 0.4688 0.2443 0.0341; neighbours 4 O at 1.50–1.58 Å
P ×1 at 0.5222 0.7613 0.9727; neighbours 4 O at 1.49–1.59 Å
P ×1 at 0.2087 0.4543 0.2449; neighbours 4 O at 1.51–1.58 Å
P ×1 at 0.7856 0.0618 0.5369; neighbours 4 O at 1.49–1.58 Å
O ×1 at 0.7523 0.8677 0.4859; neighbours 1 P at 1.49 Å, 1 Ni at 1.97 Å
O ×1 at 0.6620 0.7034 0.1166; neighbours 1 P at 1.49 Å, 1 Ni at 1.99 Å
O ×1 at 0.1486 0.8799 0.2482; neighbours 1 P at 1.57 Å, 1 Ni at 1.85 Å, 1 Co at 2.47 Å
O ×1 at 0.4035 0.4362 0.3021; neighbours 1 P at 1.51 Å, 1 Li at 1.94 Å, 1 Ni at 2.05 Å
O ×1 at 0.4283 0.9525 0.6038; neighbours 1 P at 1.53 Å, 1 Cr at 1.95 Å, 1 Li at 2.11 Å
O ×1 at 0.0311 0.7582 0.4639; neighbours 1 P at 1.52 Å, 1 Ni at 2.02 Å, 1 Co at 2.02 Å
O ×1 at 0.9915 0.7523 0.8910; neighbours 1 P at 1.54 Å, 1 Co at 2.01 Å, 1 Ni at 2.13 Å
O ×1 at 0.7941 0.5126 0.5710; neighbours 1 P at 1.55 Å, 1 Li at 2.00 Å, 1 Co at 2.08 Å, 1 Ni at 2.14 Å
O ×1 at 0.4789 0.8864 0.0652; neighbours 1 P at 1.52 Å, 1 Ni at 1.84 Å
O ×1 at 0.6802 0.3923 0.2272; neighbours 1 P at 1.53 Å, 1 Ni at 2.06 Å, 1 Co at 2.16 Å, 1 Li at 2.19 Å
O ×1 at 0.6732 0.8972 0.9078; neighbours 1 P at 1.59 Å, 1 Cr at 2.00 Å, 1 Li at 2.07 Å, 1 Co at 2.10 Å
O ×1 at 0.2175 0.5976 0.1360; neighbours 1 P at 1.52 Å, 1 Ni at 1.93 Å, 1 Li at 2.16 Å
O ×1 at 0.8074 0.3907 0.8305; neighbours 1 P at 1.52 Å, 1 Cr at 1.90 Å, 1 Li at 2.41 Å
O ×1 at 0.3134 0.0946 0.0875; neighbours 1 P at 1.58 Å, 1 Ni at 1.97 Å, 1 Co at 2.01 Å, 1 Li at 2.06 Å
O ×1 at 0.3044 0.5963 0.7879; neighbours 1 P at 1.55 Å, 2 Li at 2.08–2.45 Å, 1 Ni at 2.14 Å, 1 Co at 2.29 Å
O ×1 at 0.5198 0.1535 0.9212; neighbours 1 P at 1.50 Å, 1 Cr at 1.88 Å
O ×1 at 0.2025 0.5089 0.4168; neighbours 1 P at 1.54 Å, 1 Li at 1.95 Å, 1 Co at 2.06 Å
O ×1 at 0.9940 0.2448 0.1104; neighbours 1 P at 1.58 Å, 1 Cr at 2.06 Å, 1 Li at 2.10 Å, 1 Co at 2.36 Å
O ×1 at 0.9692 0.2331 0.5264; neighbours 1 P at 1.57 Å, 1 Li at 2.03 Å, 1 Ni at 2.03 Å, 1 Co at 2.16 Å
O ×1 at 0.5806 0.0650 0.4055; neighbours 1 P at 1.52 Å, 1 Li at 1.96 Å, 1 Ni at 2.03 Å
O ×1 at 0.5840 0.5425 0.7026; neighbours 1 P at 1.52 Å, 1 Ni at 1.97 Å, 1 Li at 2.00 Å
O ×1 at 0.8677 0.1150 0.7534; neighbours 1 P at 1.58 Å, 1 Cr at 1.98 Å, 1 Li at 2.11 Å, 1 Co at 2.24 Å
O ×1 at 0.3300 0.3179 0.9092; neighbours 1 P at 1.52 Å, 1 Ni at 1.98 Å, 1 Li at 1.98 Å
O ×1 at 0.2099 0.1155 0.4878; neighbours 1 P at 1.53 Å, 1 Li at 1.98 Å, 1 Ni at 2.04 Å
Volume 418.4 Å³ per formula unit, formation energy -87.55 eV per formula unit

---

Ni4N
Space group Pm-3m (No. 221), 5 atoms in the conventional cell
Cell: a = 3.712 Å
Ni ×1 at 0.0000 0.0000 0.0000; neighbours 12 Ni at 2.62 Å
Ni ×3 at 0.5000 0.5000 0.0000; neighbours 2 N at 1.86 Å, 12 Ni at 2.62 Å
N ×1 at 0.5000 0.5000 0.5000; neighbours 6 Ni at 1.86 Å
Volume 51.1 Å³ per formula unit, formation energy 0.32 eV per formula unit
Same arrangement of atoms: Co4N

---

Eu6WO12
Space group R-3 (No. 148), 57 atoms in the conventional cell
Cell: a = 9.875 Å, c = 9.482 Å
Eu ×18 at 0.8772 0.2882 0.9803; neighbours 7 O at 2.22–2.66 Å
W ×3 at 0.3333 0.6667 0.6667; neighbours 6 O at 1.94 Å
O ×18 at 0.0411 0.1818 0.8901; neighbours 1 W at 1.94 Å, 3 Eu at 2.41–2.66 Å
O ×18 at 0.8582 0.2993 0.7355; neighbours 4 Eu at 2.22–2.34 Å
Volume 266.9 Å³ per formula unit, formation energy -62.45 eV per formula unit
Same arrangement of atoms: Sc6ReO12, Tl6WO12, La6UO12, Y6UO12

---

CsNbP2O8
Space group C2/m (No. 12), 24 atoms in the conventional cell
Cell: a = 8.633 Å, b = 5.230 Å, c = 8.708 Å, β = 93.82 °
Cs ×2 at 0.5000 0.5000 0.0000; neighbours 10 O at 3.12–3.33 Å
Nb ×2 at 0.5000 0.5000 0.5000; neighbours 6 O at 1.93–1.96 Å
P ×4 at 0.3591 0.0000 0.6946; neighbours 4 O at 1.47–1.56 Å
O ×8 at 0.5444 0.2365 0.3486; neighbours 1 P at 1.55 Å, 1 Nb at 1.96 Å, 1 Cs at 3.33 Å
O ×4 at 0.7858 0.0000 0.4220; neighbours 1 P at 1.56 Å, 1 Nb at 1.93 Å
O ×4 at 0.6787 0.0000 0.1431; neighbours 1 P at 1.47 Å, 3 Cs at 3.12–3.24 Å
Volume 196.2 Å³ per formula unit, formation energy -32.04 eV per formula unit

---

Ba2ZnCuFe2F14
Space group C2/c (No. 15), 80 atoms in the conventional cell
Cell: a = 13.854 Å, b = 5.176 Å, c = 14.399 Å, β = 91.12 °
Ba ×8 at 0.1868 0.9317 0.6200; neighbours 12 F at 2.62–3.34 Å
Zn ×4 at 0.5000 0.9464 0.7500; neighbours 6 F at 2.07–2.13 Å
Fe ×8 at 0.1183 0.9848 0.8731; neighbours 6 F at 1.90–1.95 Å
Cu ×4 at 0.0000 0.5000 0.0000; neighbours 6 F at 1.91–2.29 Å
F ×8 at 0.4947 0.3866 0.3366; neighbours 1 Fe at 1.90 Å, 1 Zn at 2.13 Å, 1 Ba at 2.77 Å
F ×8 at 0.1353 0.7133 0.4533; neighbours 1 Fe at 1.95 Å, 1 Cu at 2.29 Å, 2 Ba at 2.74–2.80 Å
F ×8 at 0.2528 0.4056 0.5889; neighbours 1 Fe at 1.90 Å, 3 Ba at 2.66–3.25 Å
F ×8 at 0.0501 0.5680 0.6220; neighbours 1 Cu at 1.91 Å, 1 Zn at 2.08 Å, 1 Ba at 2.67 Å
F ×8 at 0.1721 0.1917 0.7756; neighbours 1 Fe at 1.93 Å, 2 Ba at 2.62–2.74 Å
F ×8 at 0.1115 0.6915 0.7907; neighbours 1 Fe at 1.93 Å, 1 Zn at 2.07 Å, 2 Ba at 2.96–3.34 Å
F ×8 at 0.4241 0.6900 0.0157; neighbours 1 Cu at 1.93 Å, 1 Fe at 1.94 Å, 1 Ba at 2.80 Å
Volume 258.1 Å³ per formula unit, formation energy -59.85 eV per formula unit

---

TcN2F6
Space group P-3m1 (No. 164), 9 atoms in the conventional cell
Cell: a = 6.115 Å, c = 4.755 Å
Tc ×1 at 0.0000 0.0000 0.0000; neighbours 6 F at 1.81 Å
N ×2 at 0.3333 0.6667 0.6973
F ×6 at 0.2803 0.1401 0.7808; neighbours 1 Tc at 1.81 Å
Volume 154.0 Å³ per formula unit, formation energy -2.77 eV per formula unit